Coordination of Mg by N alone, 406 crystal sites (calculated, from a machine-learned potential)

- 4: share 62%
- 5: share 19%
- 6: share 10%
- 3: share 7%
- other: share 2%